# Relaxed crystal structures (computed, ±0.03 eV/atom)

LiTbW2O8
Space group P2/c (No. 13), 24 atoms in the conventional cell
Cell: a = 4.980 Å, b = 5.775 Å, c = 10.819 Å, β = 112.28 °
Li ×2 at 0.5000 0.7570 0.7500; neighbours 4 O at 2.06 Å
Tb ×2 at 0.0000 0.2954 0.7500; neighbours 8 O at 2.22–2.82 Å
W ×4 at 0.7662 0.8180 0.5189; neighbours 6 O at 1.77–2.25 Å
O ×4 at 0.6382 0.8892 0.0937; neighbours 2 W at 1.96–2.08 Å, 1 Tb at 2.22 Å
O ×4 at 0.7934 0.3788 0.8976; neighbours 1 W at 1.78 Å, 1 Tb at 2.26 Å
O ×4 at 0.8602 0.9247 0.8839; neighbours 2 W at 1.86–2.25 Å, 1 Li at 2.07 Å, 1 Tb at 2.82 Å
O ×4 at 0.7244 0.6296 0.6394; neighbours 1 W at 1.77 Å, 1 Li at 2.06 Å, 1 Tb at 2.41 Å
Volume 143.9 Å³ per formula unit, formation energy -2.696 eV/atom

Li6Te2O9
Space group P-1 (No. 2), 68 atoms in the conventional cell
Cell: a = 5.840 Å, b = 8.290 Å, c = 15.823 Å, α = 87.20 °, β = 79.80 °, γ = 73.27 °
Li ×2 at 0.0926 0.1508 0.9954; neighbours 4 O at 1.93–2.03 Å
Li ×2 at 0.6497 0.1711 0.0582; neighbours 4 O at 1.89–2.28 Å
Li ×2 at 0.6282 0.5141 0.0592; neighbours 4 O at 1.92–2.14 Å
Li ×2 at 0.8534 0.8528 0.1625; neighbours 5 O at 1.91–2.43 Å
Li ×2 at 0.1793 0.6485 0.2271; neighbours 5 O at 1.93–2.02 Å
Li ×2 at 0.4164 0.1250 0.2719; neighbours 5 O at 1.91–2.26 Å
Li ×2 at 0.6903 0.6320 0.2281; neighbours 5 O at 1.91–2.15 Å
Li ×2 at 0.9661 0.1161 0.2770; neighbours 5 O at 1.91–2.14 Å
Li ×2 at 0.5553 0.3506 0.3416; neighbours 5 O at 1.93–2.40 Å
Li ×2 at 0.1691 0.0182 0.4452; neighbours 4 O at 1.85–2.11 Å
Li ×2 at 0.1902 0.6797 0.4524; neighbours 4 O at 1.88–2.29 Å
Li ×2 at 0.5960 0.6338 0.5024; neighbours 4 O at 1.86–2.18 Å
Te ×2 at 0.1107 0.3783 0.1436; neighbours 6 O at 1.84–2.16 Å
Te ×2 at 0.3350 0.9028 0.1402; neighbours 5 O at 1.83–1.98 Å
Te ×2 at 0.0141 0.4076 0.3514; neighbours 6 O at 1.84–2.03 Å
Te ×2 at 0.7148 0.8780 0.3634; neighbours 5 O at 1.84–1.96 Å
O ×2 at 0.3823 0.3660 0.0601; neighbours 1 Te at 1.86 Å, 3 Li at 1.89–2.14 Å
O ×2 at 0.1583 0.9221 0.0534; neighbours 1 Te at 1.83 Å, 4 Li at 1.98–2.43 Å
O ×2 at 0.6228 0.9437 0.0886; neighbours 1 Te at 1.85 Å, 3 Li at 1.91–1.97 Å
O ×2 at 0.9088 0.3195 0.0801; neighbours 1 Te at 1.85 Å, 3 Li at 1.93–2.28 Å
O ×2 at 0.2373 0.1402 0.1778; neighbours 2 Li at 1.95–2.07 Å, 2 Te at 1.98 Å
O ×2 at 0.4638 0.6729 0.1503; neighbours 1 Te at 1.85 Å, 3 Li at 1.91–1.93 Å
O ×2 at 0.9806 0.6089 0.1435; neighbours 1 Te at 1.84 Å, 3 Li at 1.93–2.00 Å
O ×2 at 0.0806 0.8936 0.2297; neighbours 1 Te at 1.88 Å, 3 Li at 1.91–1.95 Å
O ×2 at 0.2678 0.4027 0.2449; neighbours 3 Li at 1.97–2.40 Å, 2 Te at 2.03 Å
O ×2 at 0.5876 0.8746 0.2614; neighbours 1 Te at 1.90 Å, 3 Li at 1.97–2.03 Å
O ×2 at 0.8439 0.3816 0.2574; neighbours 2 Te at 1.98–2.16 Å, 3 Li at 2.03–2.14 Å
O ×2 at 0.1332 0.1766 0.3586; neighbours 1 Te at 1.84 Å, 3 Li at 1.85–1.91 Å
O ×2 at 0.6590 0.1077 0.3449; neighbours 1 Te at 1.85 Å, 3 Li at 1.93–1.95 Å
O ×2 at 0.9015 0.6505 0.3237; neighbours 2 Te at 1.96–1.98 Å, 2 Li at 2.02–2.15 Å
O ×2 at 0.2335 0.4576 0.4098; neighbours 1 Te at 1.85 Å, 3 Li at 1.86–1.97 Å
O ×2 at 0.4656 0.8313 0.4393; neighbours 1 Te at 1.84 Å, 3 Li at 1.91–2.29 Å
O ×2 at 0.7310 0.4264 0.4321; neighbours 1 Te at 1.87 Å, 4 Li at 1.98–2.18 Å
O ×2 at 0.9324 0.8706 0.4377; neighbours 1 Te at 1.86 Å, 3 Li at 1.88–2.11 Å
Volume 180.5 Å³ per formula unit, formation energy -1.794 eV/atom